Crystal structures of CaAsNO11 (calculated, ±7 meV/atom)

1) P2_1, 234.3 Å³ per formula unit, energy above the lowest 0 meV/atom; a = 4.503 Å, b = 17.453 Å, c = 5.999 Å, β = 96.3 °
   Ca: 7 O at 2.29–2.70 Å
   As: 4 O at 1.63–1.79 Å
   N: 2 O at 1.13–1.59 Å
   O: 0 to 1 O at 1.21–1.48 Å, 0 to 1 As at 1.63–1.79 Å, 0 to 2 Ca at 2.29–2.70 Å, 0 to 1 N at 1.13–1.59 Å
2) P2_1, 213.2 Å³ per formula unit, energy above the lowest 390 meV/atom; a = 6.785 Å, b = 7.789 Å, c = 8.127 Å, β = 96.9 °
   Ca: 7 O at 2.26–2.56 Å
   As: 4 O at 1.78–2.16 Å
   N: 2 O at 1.24–1.27 Å
   O: 0 to 1 O at 1.21–1.48 Å, 0 to 1 As at 1.78–2.16 Å, 0 to 2 Ca at 2.26–2.56 Å, 0 to 1 N at 1.24–1.27 Å